# Cs2JSbI6 (Fm-3m), J = Li, K and Rb (computed, ±0.03 eV/atom)

| compound | a (Å) | formation energy from the elements (eV/atom) |
| --- | --- | --- |
| Cs2LiSbI6 | 11.758 | -1.138 |
| Cs2KSbI6 | 12.419 | -1.150 |
| Cs2RbSbI6 | 12.625 | -1.137 |

* * *

# CsSnI3 polymorphs (±3 kJ/mol)

1) P4/mbm, 224.9 Å³ per formula unit, relative energy 10.9 kJ/mol; a = 8.502 Å, c = 6.222 Å
   Cs: 12 I at 3.87–4.84 Å
   Sn: 6 I at 3.09–3.11 Å
   I: 2 Sn at 3.09–3.11 Å, 4 Cs at 3.87–4.84 Å

2) Pnma, 211.0 Å³ per formula unit, relative energy 0.0 kJ/mol; a = 10.254 Å, b = 4.694 Å, c = 17.535 Å
   Cs: 9 I at 3.84–4.00 Å
   Sn: 6 I at 2.96–3.43 Å
   I: 1 to 3 Sn at 2.96–3.43 Å, 2 to 4 Cs at 3.84–4.00 Å

3) Pc, 223.0 Å³ per formula unit, relative energy 7.7 kJ/mol; a = 12.258 Å, b = 8.257 Å, c = 8.815 Å, β = 90.0 °
   Cs: 9 I at 3.82–4.47 Å
   Sn: 6 I at 3.05–3.18 Å
   I: 2 Sn at 3.05–3.18 Å, 3 Cs at 3.82–4.47 Å

4) Pm-3m, 228.3 Å³ per formula unit, relative energy 16.5 kJ/mol; a = 6.112 Å
   Cs: 12 I at 4.32 Å
   Sn: 6 I at 3.06 Å
   I: 2 Sn at 3.06 Å, 4 Cs at 4.32 Å

* * *

# Solid-state reactions, energies at 0 K

6 CsI + Sc2S3 = 3 Cs2S + 2 ScI3   1072 ± 40 kJ/mol
4 LaN + 3 HfS2 = 2 La2S3 + Hf3N4   -960 ± 60 kJ/mol
Na2O + MgBr2 = 2 NaBr + MgO   -388 ± 10 kJ/mol
2 Cs2O + HfI4 = 4 CsI + HfO2   -1340 ± 18 kJ/mol

* * *

# Crystal structures (±0.03 eV per atom)

Cs2AgI3
Space group Pnma (No. 62), 24 atoms in the conventional cell
Cell: a = 14.416 Å, b = 4.894 Å, c = 15.131 Å
Cs ×4; neighbours 8 I at 3.80–4.87 Å
Cs ×4; neighbours 7 I at 3.77–3.83 Å
Ag ×4; neighbours 4 I at 2.82–2.88 Å
I ×4; neighbours 1 Ag at 2.82 Å, 5 Cs at 3.77–3.81 Å
I ×4; neighbours 1 Ag at 2.84 Å, 5 Cs at 3.78–3.81 Å
I ×4; neighbours 2 Ag at 2.88 Å, 5 Cs at 3.82–4.87 Å
Volume 266.9 Å³ per formula unit, formation energy -7.97 eV per formula unit

C6SbS2F19
Space group Cc (No. 9), 112 atoms in the conventional cell
Cell: a = 14.721 Å, b = 11.072 Å, c = 10.370 Å, β = 121.54 °
Sb ×4; neighbours 6 F at 1.86–1.90 Å
C ×4; neighbours 2 C at 1.55 Å, 2 S at 1.83 Å
C ×4; neighbours 2 C at 1.55 Å, 2 S at 1.83 Å
C ×4; neighbours 3 F at 1.32 Å, 1 C at 1.55 Å
C ×4; neighbours 3 F at 1.31–1.33 Å, 1 C at 1.56 Å
C ×4; neighbours 3 F at 1.32–1.33 Å, 1 C at 1.55 Å
C ×4; neighbours 3 F at 1.32 Å, 1 C at 1.55 Å
S ×4; neighbours 1 F at 1.54 Å, 2 C at 1.84 Å
S ×4; neighbours 2 C at 1.83 Å
F ×4; neighbours 1 C at 1.32 Å
F ×4; neighbours 1 C at 1.32 Å
F ×4; neighbours 1 C at 1.32 Å
F ×4; neighbours 1 C at 1.31 Å
F ×4; neighbours 1 C at 1.32 Å
F ×4; neighbours 1 C at 1.33 Å
F ×4; neighbours 1 C at 1.33 Å
F ×4; neighbours 1 C at 1.32 Å
F ×4; neighbours 1 C at 1.32 Å
F ×4; neighbours 1 C at 1.32 Å
F ×4; neighbours 1 C at 1.32 Å
F ×4; neighbours 1 C at 1.33 Å
F ×4; neighbours 1 Sb at 1.90 Å
F ×4; neighbours 1 Sb at 1.88 Å
F ×4; neighbours 1 Sb at 1.86 Å
F ×4; neighbours 1 Sb at 1.87 Å
F ×4; neighbours 1 Sb at 1.88 Å
F ×4; neighbours 1 Sb at 1.90 Å
F ×4; neighbours 1 S at 1.54 Å
Volume 360.2 Å³ per formula unit, formation energy -45.02 eV per formula unit

Li6Ni7MnO16
Space group P-1 (No. 2), 60 atoms in the conventional cell
Cell: a = 6.346 Å, b = 7.552 Å, c = 12.453 Å, α = 93.78 °, β = 99.78 °, γ = 114.30 °
Li ×2; neighbours 6 O at 1.95–2.31 Å
Li ×2; neighbours 6 O at 1.98–2.22 Å
Li ×2; neighbours 6 O at 2.01–2.16 Å
Li ×2; neighbours 6 O at 2.04–2.15 Å
Li ×2; neighbours 6 O at 2.02–2.25 Å
Li ×2; neighbours 6 O at 2.06–2.20 Å
Mn ×2; neighbours 6 O at 1.82–1.95 Å
Ni ×2; neighbours 6 O at 1.86–2.09 Å
Ni ×2; neighbours 6 O at 1.86–1.89 Å
Ni ×2; neighbours 6 O at 1.88–2.08 Å
Ni ×2; neighbours 6 O at 1.87–2.09 Å
Ni ×2; neighbours 6 O at 1.85–2.08 Å
Ni ×1; neighbours 6 O at 1.88–2.09 Å
Ni ×2; neighbours 6 O at 1.87–2.06 Å
Ni ×1; neighbours 6 O at 1.85–2.00 Å
O ×2; neighbours 3 Ni at 1.88–1.92 Å, 2 Li at 2.09–2.31 Å
O ×2; neighbours 1 Mn at 1.88 Å, 2 Ni at 1.93–2.07 Å, 3 Li at 2.06–2.25 Å
O ×2; neighbours 2 Ni at 1.88 Å, 1 Mn at 1.94 Å, 2 Li at 2.11–2.17 Å
O ×2; neighbours 3 Ni at 1.86–2.09 Å, 2 Li at 2.04–2.19 Å
O ×2; neighbours 3 Ni at 1.85–2.09 Å, 2 Li at 1.98–2.09 Å
O ×2; neighbours 2 Ni at 1.88–1.91 Å, 1 Mn at 1.95 Å, 2 Li at 2.12–2.15 Å
O ×2; neighbours 2 Ni at 1.87–2.04 Å, 1 Mn at 1.90 Å, 2 Li at 2.01–2.11 Å
O ×2; neighbours 2 Ni at 1.87 Å, 1 Mn at 1.93 Å, 1 Li at 2.04 Å
O ×2; neighbours 3 Ni at 1.88–1.91 Å, 2 Li at 2.10–2.16 Å
O ×2; neighbours 1 Mn at 1.82 Å, 2 Li at 1.95–2.04 Å, 2 Ni at 2.05–2.08 Å
O ×2; neighbours 3 Ni at 1.89–2.09 Å, 3 Li at 2.09–2.23 Å
O ×2; neighbours 3 Ni at 1.85–2.07 Å, 2 Li at 2.01–2.03 Å
O ×2; neighbours 3 Ni at 1.86–2.08 Å, 2 Li at 2.06 Å
O ×2; neighbours 3 Ni at 1.87–2.08 Å, 3 Li at 2.02–2.21 Å
O ×2; neighbours 3 Ni at 1.90–2.00 Å, 3 Li at 2.05–2.22 Å
O ×2; neighbours 3 Ni at 1.89–2.06 Å, 3 Li at 2.06–2.20 Å
Volume 265.0 Å³ per formula unit, formation energy -45.42 eV per formula unit

* * *

# Lowest-energy products of mixtures of solids, 0 K

CsI + Ti: no products of lower energy found
Rb2Te + Al: no products of lower energy found
FeBr3 + MnBr2: no products of lower energy found
Ho2S3 + Eu2S3 ⟶ EuS2 + EuHo2S4   −0.32 ± 0.2 eV
K2S + WS2: no products of lower energy found
IrF4 + FeF3: no products of lower energy found
PrBr3 + GeBr4: no products of lower energy found
PdTe2 + Ag2Te: no products of lower energy found
Pr2Te3 + Gd2Te3: no products of lower energy found
3 Ta2O5 + 7 Np ⟶ 7 NpO2 + Ta6O   −17.18 ± 0.6 eV

* * *

# Crystal structures (±1.2 kcal/mol per atom)

Cs3Mo2I9
Space group P6_3/mmc (No. 194), 28 atoms in the conventional cell
Cell: a = 8.053 Å, c = 19.601 Å
Cs ×4 at 0.3333 0.6667 0.4294
Cs ×2 at 0.0000 0.0000 0.7500
Mo ×4 at 0.6667 0.3333 0.1730
I ×12 at 0.8283 0.6566 0.4094
I ×6 at 0.4979 0.9959 0.2500
Volume 550.4 Å³ per formula unit, formation energy -312 kcal/mol

---

Ba2Sn
Space group Pnma (No. 62), 12 atoms in the conventional cell
Cell: a = 8.575 Å, b = 5.627 Å, c = 10.564 Å
Ba ×4 at 0.8405 0.7500 0.4215
Ba ×4 at 0.9802 0.7500 0.8173
Sn ×4 at 0.7525 0.7500 0.1027
Volume 127.4 Å³ per formula unit, formation energy -50 kcal/mol